# Relaxed crystal structures (calculated, machine-learned potential, ±0.05 eV/atom)

Ce10NiSi5
Space group Fmm2 (No. 42), 64 atoms in the conventional cell
Cell: a = 10.778 Å, b = 13.470 Å, c = 11.035 Å
Ce ×8 at 0.2701 0.5000 0.2444
Ce ×8 at 0.5000 0.6547 0.3316
Ce ×8 at 0.5000 0.6502 0.6788
Ce ×16 at 0.1742 0.6499 0.4991
Si ×8 at 0.2500 0.7500 0.2519
Si ×4 at 0.0000 0.0000 0.8799
Si ×8 at 0.3851 0.5000 0.5042
Ni ×4 at 0.5000 0.5000 0.1018
Volume 400.5 Å³ per formula unit, formation energy -0.591 eV/atom

---

Ce3Ni6Si2
Space group Im-3m (No. 229), 44 atoms in the conventional cell
Cell: a = 8.821 Å
Ce ×12 at 0.0000 0.0000 0.7169
Si ×8 at 0.7500 0.2500 0.7500
Ni ×24 at 0.6645 0.3355 0.0000
Volume 171.6 Å³ per formula unit, formation energy -0.610 eV/atom

---

CeNiSi2
Space group Cmcm (No. 63), 16 atoms in the conventional cell
Cell: a = 4.130 Å, b = 16.394 Å, c = 4.046 Å
Ce ×4 at 0.0000 0.3933 0.2500
Si ×4 at 0.5000 0.2495 0.2500
Si ×4 at 0.5000 0.4597 0.7500
Ni ×4 at 0.5000 0.3191 0.7500
Volume 68.5 Å³ per formula unit, formation energy -0.881 eV/atom

---

Ce2NiSi3
Space group P-6m2 (No. 187), 6 atoms in the conventional cell
Cell: a = 4.060 Å, c = 8.189 Å
Ce ×2 at 0.0000 0.0000 0.7426
Si ×1 at 0.3333 0.6667 0.0000
Si ×1 at 0.6667 0.3333 0.5000
Si ×1 at 0.6667 0.3333 0.0000
Ni ×1 at 0.3333 0.6667 0.5000
Volume 116.9 Å³ per formula unit, formation energy -0.781 eV/atom

---

Ce2NiSn4
Space group Amm2 (No. 38), 14 atoms in the conventional cell
Cell: a = 4.431 Å, b = 4.471 Å, c = 17.284 Å
Ce ×2 at 0.5000 0.0000 0.8948
Ce ×2 at 0.0000 0.5000 0.6035
Ni ×2 at 0.5000 0.0000 0.6885
Sn ×2 at 0.5000 0.5000 0.7579
Sn ×2 at 0.0000 0.0000 0.7581
Sn ×2 at 0.5000 0.0000 0.5447
Sn ×2 at 0.0000 0.5000 0.9366
Volume 171.2 Å³ per formula unit, formation energy -0.770 eV/atom

---

CeNiSn
Space group P6_3/mmc (No. 194), 6 atoms in the conventional cell
Cell: a = 4.489 Å, c = 7.617 Å
Ce ×2 at 0.0000 0.0000 0.0000
Ni ×2 at 0.6667 0.3333 0.7500
Sn ×2 at 0.6667 0.3333 0.2500
Volume 66.5 Å³ per formula unit, formation energy -0.718 eV/atom